# Crystal structures (computed, from a machine-learned potential, ±0.03 eV/atom)

### CdCeO3
Space group Pnma (No. 62), 20 atoms in the conventional cell
Cell: a = 5.843 Å, b = 8.445 Å, c = 5.730 Å
Ce ×4 at 0.0000 0.0000 0.0000; neighbours 6 O at 2.21–2.29 Å
Cd ×4 at 0.0397 0.2500 0.5017; neighbours 4 O at 2.22–2.27 Å
O ×8 at 0.1759 0.9309 0.6716; neighbours 2 Ce at 2.21 Å, 1 Cd at 2.22 Å
O ×4 at 0.9087 0.2500 0.8741; neighbours 2 Cd at 2.27 Å, 2 Ce at 2.29 Å
Volume 70.7 Å³ per formula unit, formation energy -2.659 eV/atom

---

### K3SiTe3
Space group C2/m (No. 12), 28 atoms in the conventional cell
Cell: a = 9.558 Å, b = 13.540 Å, c = 8.769 Å, β = 117.13 °
K ×4 at 0.7919 0.0000 0.8242; neighbours 6 Te at 3.50–3.66 Å, 7 K at 3.76–5.00 Å
K ×4 at 0.2500 0.7500 0.5000; neighbours 6 Te at 3.43–3.77 Å, 6 K at 4.11–4.78 Å
K ×4 at 0.5000 0.8419 0.0000; neighbours 6 Te at 3.42–3.65 Å, 7 K at 4.11–5.00 Å
Si ×4 at 0.8921 0.0000 0.3603; neighbours 1 Si at 2.38 Å, 3 Te at 2.50–2.52 Å
Te ×4 at 0.3639 0.0000 0.6224; neighbours 1 Si at 2.52 Å, 6 K at 3.50–3.65 Å
Te ×8 at 0.5981 0.6511 0.7989; neighbours 1 Si at 2.50 Å, 6 K at 3.42–3.77 Å
Volume 252.5 Å³ per formula unit, formation energy -0.955 eV/atom